Relaxed crystal structures (computed, machine-learned potential, ±5 kJ/mol per atom)

### BaGd2Si3O10
Space group P2_1/m (No. 11), 32 atoms in the conventional cell
Cell: a = 5.426 Å, b = 12.157 Å, c = 6.908 Å, β = 106.16 °
Ba ×2 at 0.7379 0.2500 0.9832; neighbours 12 O at 2.68–3.54 Å
Gd ×4 at 0.3377 0.0973 0.3122; neighbours 6 O at 2.23–2.38 Å
Si ×2 at 0.9132 0.2500 0.5116; neighbours 4 O at 1.61–1.64 Å
Si ×4 at 0.1958 0.0640 0.7859; neighbours 4 O at 1.60–1.68 Å
O ×2 at 0.1203 0.2500 0.3841; neighbours 1 Si at 1.61 Å, 2 Gd at 2.33 Å, 1 Ba at 2.96 Å
O ×2 at 0.6228 0.2500 0.3664; neighbours 1 Si at 1.62 Å, 2 Gd at 2.38 Å, 1 Ba at 2.88 Å
O ×4 at 0.9485 0.1422 0.6601; neighbours 2 Si at 1.64–1.68 Å, 1 Ba at 3.07 Å
O ×4 at 0.0772 0.9461 0.8134; neighbours 1 Si at 1.60 Å, 1 Gd at 2.24 Å, 1 Ba at 2.81 Å
O ×4 at 0.3319 0.1268 0.9926; neighbours 1 Si at 1.61 Å, 1 Gd at 2.23 Å, 2 Ba at 2.68–3.54 Å
O ×4 at 0.3978 0.0544 0.6501; neighbours 1 Si at 1.63 Å, 2 Gd at 2.31–2.32 Å, 1 Ba at 3.46 Å
Volume 218.9 Å³ per formula unit, formation energy -5436 kJ/mol

---

### ZnBiF6
Space group R-3 (No. 148), 24 atoms in the conventional cell
Cell: a = 5.222 Å, c = 14.507 Å
Zn ×3 at 0.3333 0.6667 0.1667; neighbours 6 F at 2.01 Å
Bi ×3 at 0.6667 0.3333 0.3333; neighbours 6 F at 2.11 Å
F ×18 at 0.3086 0.9650 0.0850; neighbours 1 Zn at 2.01 Å, 1 Bi at 2.11 Å
Volume 114.2 Å³ per formula unit, formation energy -1644 kJ/mol

---

### NiH12N2S2O10
Space group P-1 (No. 2), 27 atoms in the conventional cell
Cell: a = 6.445 Å, b = 6.630 Å, c = 6.668 Å, α = 89.07 °, β = 67.29 °, γ = 67.90 °
Ni ×1 at 0.0000 0.0000 0.0000; neighbours 4 O at 2.04–2.06 Å, 2 N at 2.14 Å
H ×2 at 0.7999 0.7107 0.9486; neighbours 1 O at 0.97 Å
H ×2 at 0.7550 0.3042 0.8187; neighbours 1 O at 0.97 Å
H ×2 at 0.8285 0.7020 0.1699; neighbours 1 O at 0.97 Å
H ×2 at 0.7464 0.0787 0.7633; neighbours 1 O at 0.97 Å
H ×2 at 0.7267 0.3282 0.3269; neighbours 1 N at 1.03 Å
H ×2 at 0.7272 0.0916 0.4110; neighbours 1 N at 1.02 Å
S ×2 at 0.6014 0.7262 0.6468; neighbours 3 O at 1.45 Å, 1 N at 1.68 Å
N ×2 at 0.3016 0.8086 0.7031; neighbours 2 H at 1.02 Å, 1 S at 1.68 Å, 1 Ni at 2.14 Å
O ×2 at 0.6343 0.9295 0.6548; neighbours 1 S at 1.45 Å
O ×2 at 0.8460 0.1451 0.7907; neighbours 2 H at 0.97 Å, 1 Ni at 2.04 Å
O ×2 at 0.6385 0.6016 0.8196; neighbours 1 S at 1.45 Å
O ×2 at 0.8852 0.7467 0.0255; neighbours 2 H at 0.97 Å, 1 Ni at 2.06 Å
O ×2 at 0.7350 0.5953 0.4294; neighbours 1 S at 1.45 Å
Volume 240.7 Å³ per formula unit, formation energy -2764 kJ/mol